Relaxed crystal structures (computed, machine-learned potential, ±3 kJ/mol per atom)

KFePO4
Space group Pnma (No. 62), 28 atoms in the conventional cell
Cell: a = 10.143 Å, b = 6.515 Å, c = 5.490 Å
K ×4 at 0.5000 0.0000 0.0000; neighbours 8 O at 2.57–3.27 Å
Fe ×4 at 0.1966 0.7500 0.0557; neighbours 4 O at 1.98–2.08 Å
P ×4 at 0.3749 0.7500 0.5366; neighbours 4 O at 1.53 Å
O ×4 at 0.6380 0.2500 0.7415; neighbours 1 P at 1.53 Å, 1 Fe at 2.01 Å, 2 K at 2.57 Å
O ×8 at 0.1906 0.4403 0.1504; neighbours 1 P at 1.54 Å, 1 Fe at 2.08 Å, 2 K at 2.75–3.27 Å
O ×4 at 0.5226 0.7500 0.6073; neighbours 1 P at 1.55 Å, 1 Fe at 1.98 Å, 2 K at 2.71 Å
Volume 90.7 Å³ per formula unit, formation energy -1531 kJ/mol

KFe2P2O11
Space group P2_1/c (No. 14), 64 atoms in the conventional cell
Cell: a = 9.320 Å, b = 9.944 Å, c = 11.739 Å, β = 126.87 °
K ×4 at 0.8769 0.7105 0.9757; neighbours 8 O at 2.64–3.21 Å
Fe ×4 at 0.4877 0.0531 0.1109; neighbours 6 O at 1.74–2.23 Å
Fe ×4 at 0.1950 0.7614 0.8782; neighbours 5 O at 1.88–2.08 Å
P ×4 at 0.1488 0.0480 0.7934; neighbours 4 O at 1.51–1.56 Å
P ×4 at 0.3524 0.8166 0.2064; neighbours 4 O at 1.53 Å
O ×4 at 0.2407 0.0946 0.9470; neighbours 1 P at 1.53 Å, 1 Fe at 1.96 Å, 1 K at 2.64 Å
O ×4 at 0.9865 0.6501 0.8125; neighbours 1 P at 1.51 Å, 1 Fe at 1.95 Å, 1 K at 2.72 Å
O ×4 at 0.7139 0.9681 0.2405; neighbours 1 P at 1.56 Å, 1 Fe at 1.90 Å, 1 K at 2.84 Å
O ×4 at 0.0551 0.9117 0.7673; neighbours 1 P at 1.54 Å, 1 Fe at 1.90 Å, 1 K at 3.02 Å
O ×4 at 0.2332 0.7576 0.0555; neighbours 1 P at 1.53 Å, 1 Fe at 1.89 Å, 1 K at 2.90 Å
O ×4 at 0.4116 0.9591 0.2036; neighbours 1 P at 1.53 Å, 1 Fe at 1.87 Å
O ×4 at 0.4882 0.2232 0.1967; neighbours 1 P at 1.53 Å, 1 Fe at 1.97 Å, 1 K at 2.80 Å
O ×4 at 0.2375 0.6718 0.7597; neighbours 1 P at 1.54 Å, 1 Fe at 1.88 Å, 1 K at 3.21 Å
O ×4 at 0.4272 0.8752 0.9729; neighbours 3 Fe at 1.74–2.23 Å
O ×4 at 0.6635 0.5717 0.0486; neighbours 1 O at 1.21 Å, 1 K at 2.94 Å
O ×4 at 0.6530 0.6325 0.1322; neighbours 1 O at 1.21 Å
Volume 217.6 Å³ per formula unit, formation energy -2886 kJ/mol